## Crystal structures (calculated, machine-learned potential, ±0.7 kcal/mol per atom)

### SiO2
Space group Cc (No. 9), 24 atoms in the conventional cell
Cell: a = 5.027 Å, b = 8.527 Å, c = 8.219 Å, β = 92.25 °
Si ×4 at 0.4257 0.7865 0.2883
Si ×4 at 0.4227 0.1224 0.1624
O ×4 at 0.3863 0.1718 0.9754
O ×4 at 0.3602 0.0619 0.6771
O ×4 at 0.7230 0.8503 0.7311
O ×4 at 0.7250 0.7257 0.2681
Volume 44.0 Å³ per formula unit, formation energy -219 kcal/mol

### SiO2
Space group P6_3/mmc (No. 194), 108 atoms in the conventional cell
Cell: a = 12.996 Å, c = 15.135 Å
Si ×24 at 0.0001 0.2377 0.1013
Si ×12 at 0.0916 0.4237 0.2500
O ×12 at 0.8736 0.1264 0.1272
O ×24 at 0.0263 0.3484 0.1628
O ×12 at 0.1004 0.2008 0.1159
O ×12 at 0.0000 0.2748 0.0000
O ×6 at 0.2284 0.4568 0.2500
O ×6 at 0.0844 0.5422 0.2500
Volume 61.5 Å³ per formula unit, formation energy -218 kcal/mol

### SiO2
Space group P1 (No. 1), 102 atoms in the conventional cell
Cell: a = 11.096 Å, b = 11.303 Å, c = 12.056 Å, α = 93.43 °, β = 91.24 °, γ = 96.47 °
Si: neighbours 4 O at 1.57–1.67 Å, 0 to 1 Si at 2.31 Å
O: neighbours 2 Si at 1.57–1.67 Å
Volume 44.1 Å³ per formula unit, formation energy -211 kcal/mol